Relaxed crystal structures (calculated, ±0.05 eV/atom)

### SmSn2
Space group Cmmm (No. 65), 12 atoms in the conventional cell
Cell: a = 4.411 Å, b = 15.542 Å, c = 4.529 Å
Sm ×4 at 0.0000 0.8537 0.5000
Sn ×2 at 0.0000 0.5000 0.5000
Sn ×2 at 0.0000 0.0000 0.0000
Sn ×4 at 0.0000 0.6833 0.0000
Volume 77.6 Å³ per formula unit, formation energy -0.752 eV/atom

---

### Sm11Sn10
Space group I4/mmm (No. 139), 84 atoms in the conventional cell
Cell: a = 11.718 Å, c = 17.201 Å
Sm ×16 at 0.7508 0.5000 0.3115
Sm ×8 at 0.1791 0.1791 0.0000
Sm ×4 at 0.5000 0.5000 0.1661
Sm ×16 at 0.8272 0.5000 0.1028
Sn ×8 at 0.0000 0.3611 0.0000
Sn ×4 at 0.5000 0.5000 0.3907
Sn ×8 at 0.3735 0.3735 0.0000
Sn ×4 at 0.0000 0.5000 0.2500
Sn ×16 at 0.7083 0.7083 0.1766
Volume 590.4 Å³ per formula unit, formation energy -0.912 eV/atom

---

### Sm5Sn3
Space group P6_3/mcm (No. 193), 16 atoms in the conventional cell
Cell: a = 9.112 Å, c = 6.581 Å
Sm ×4 at 0.6667 0.3333 0.0000
Sm ×6 at 0.7526 0.7526 0.7500
Sn ×6 at 0.3920 0.3920 0.7500
Volume 236.6 Å³ per formula unit, formation energy -0.851 eV/atom

---

### Sm4Sn3
Space group I-43d (No. 220), 28 atoms in the conventional cell
Cell: a = 9.360 Å
Sm ×16 at 0.9286 0.4286 0.0714
Sn ×12 at 0.7500 0.1250 0.0000
Volume 205.0 Å³ per formula unit, formation energy -0.888 eV/atom